## Crystal structures of Pb2O3 (computed, ±0.8 kcal/mol)

a) Cmcm, 74.5 Å³ per formula unit, relative energy 2.5 kcal/mol; a = 3.316 Å, b = 11.036 Å, c = 8.142 Å
   Pb (0.500, 0.000, 0.000): 6 O at 2.18 Å
   Pb (0.000, 0.774, 0.250): 8 O at 2.36–2.91 Å
   O (0.500, 0.926, 0.250): 4 Pb at 2.19–2.36 Å
   O (0.500, 0.626, 0.034): 5 Pb at 2.18–2.91 Å
b) Pmn2_1, 71.0 Å³ per formula unit, relative energy 9.8 kcal/mol; a = 3.491 Å, b = 7.256 Å, c = 5.610 Å
   Pb (0.000, 0.902, 0.669): 7 O at 2.22–2.28 Å
   Pb (0.000, 0.613, 0.149): 7 O at 2.33–2.92 Å
   O (0.500, 0.861, 0.919): 5 Pb at 2.22–2.82 Å
   O (0.500, 0.854, 0.425): 5 Pb at 2.24–2.92 Å
   O (0.000, 0.595, 0.705): 4 Pb at 2.24–2.49 Å
c) Amm2, 77.6 Å³ per formula unit, relative energy 6.5 kcal/mol; a = 4.252 Å, b = 3.318 Å, c = 10.994 Å
   Pb (0.000, 0.500, 0.041): 6 O at 2.14–2.25 Å
   Pb (0.500, 0.500, 0.761): 4 O at 2.34–2.36 Å
   O (0.500, 0.000, 0.608): 4 Pb at 2.25–2.36 Å
   O (0.000, 0.000, 0.918): 2 Pb at 2.14 Å
   O (0.000, 0.500, 0.672): 4 Pb at 2.20–2.34 Å
d) P2_1/c, 75.7 Å³ per formula unit, relative energy 0.0 kcal/mol; a = 7.530 Å, b = 5.603 Å, c = 7.803 Å, β = 113.1 °
   Pb (0.087, 0.754, 0.117): 6 O at 2.10–2.21 Å
   Pb (0.612, 0.740, 0.148): 6 O at 2.26–3.01 Å
   O (0.368, 0.627, 0.264): 4 Pb at 2.10–2.93 Å
   O (0.809, 0.911, 0.949): 4 Pb at 2.17–2.71 Å
   O (0.937, 0.431, 0.141): 4 Pb at 2.19–3.01 Å
e) P4/nmm, 75.2 Å³ per formula unit, relative energy 15.5 kcal/mol; a = 4.737 Å, c = 6.707 Å; origin choice 2
   Pb (0.250, 0.750, 0.000): 6 O at 1.99–2.38 Å
   Pb (0.750, 0.750, 0.585): 9 O at 2.50–3.06 Å
   O (0.250, 0.750, 0.703): 5 Pb at 1.99–3.06 Å
   O (0.750, 0.750, 0.965): 5 Pb at 2.38–2.55 Å

---

## Crystal structures of Pb3O (±7 meV/atom)

a) C2, 97.3 Å³ per formula unit, relative energy 0 meV/atom; a = 9.278 Å, b = 6.255 Å, c = 3.353 Å, β = 90.6 °
   Pb (0.000, 0.787, 0.500): 2 O at 2.37 Å
   Pb (0.825, 0.331, 0.003): 1 O at 2.37 Å
   O (0.500, 0.554, 0.000): 4 Pb at 2.37 Å
b) Amm2, 105.2 Å³ per formula unit, relative energy 111 meV/atom; a = 3.807 Å, b = 7.312 Å, c = 7.556 Å
   Pb (0.000, 0.234, 0.773): 1 O at 2.17 Å, 4 Pb at 3.22–3.29 Å
   Pb (0.500, 0.500, 0.001): 8 Pb at 3.22–3.29 Å
   O (0.000, 0.500, 0.451): 2 Pb at 2.17 Å

---

## Relaxed crystal structures (±0.7 kcal/mol per atom)

### Pb2Sb2O7
Space group Ima2 (No. 46), 44 atoms in the conventional cell
Cell: a = 10.388 Å, b = 7.847 Å, c = 7.449 Å
Sb ×4 at 0.2500 0.2526 0.9888
Sb ×4 at 0.0000 0.5000 0.7408
Pb ×4 at 0.2500 0.7069 0.5080
Pb ×4 at 0.0000 0.5000 0.2280
O ×8 at 0.8785 0.5721 0.5417
O ×8 at 0.0895 0.7143 0.7329
O ×8 at 0.8843 0.5767 0.9411
O ×4 at 0.7500 0.6581 0.2398
Volume 151.8 Å³ per formula unit, formation energy -383 kcal/mol

---

### PbSbO3
Space group R3m (No. 160), 15 atoms in the conventional cell
Cell: a = 5.898 Å, c = 7.490 Å
Sb ×3 at 0.3333 0.6667 0.1574
Pb ×3 at 0.3333 0.6667 0.5953
O ×9 at 0.9855 0.4928 0.0278
Volume 75.2 Å³ per formula unit, formation energy -143 kcal/mol
Same arrangement of atoms: NiBiO3

---

### Pb4ScSb3O13
Space group R3m (No. 160), 63 atoms in the conventional cell
Cell: a = 7.435 Å, c = 18.177 Å
Sc ×3 at 0.3333 0.6667 0.1664
Sb ×9 at 0.4995 0.9989 0.0003
Pb ×3 at 0.3333 0.6667 0.6639
Pb ×9 at 0.4989 0.9978 0.5005
O ×9 at 0.1944 0.3887 0.2286
O ×9 at 0.4654 0.9308 0.3543
O ×9 at 0.4693 0.9387 0.1044
O ×9 at 0.2023 0.4045 0.9805
O ×3 at 0.3333 0.6667 0.7887
Volume 290.0 Å³ per formula unit, formation energy -883 kcal/mol
Same arrangement of atoms: Pb4AlSb3O13, Pb4Zr3TeO13, Pb4FeSb3O13, Pb4InSb3O13

---

### Pb2ScSbO6
Space group Imm2 (No. 44), 20 atoms in the conventional cell
Cell: a = 5.700 Å, b = 8.073 Å, c = 5.775 Å
Sc ×2 at 0.5000 0.5000 0.4819
Sb ×2 at 0.0000 0.5000 0.9964
Pb ×4 at 0.5000 0.2566 0.9404
O ×4 at 0.2570 0.5000 0.7723
O ×4 at 0.0000 0.7440 0.0214
O ×4 at 0.7657 0.5000 0.2519
Volume 132.9 Å³ per formula unit, formation energy -476 kcal/mol

---

### Pb4Sn2Sb2O13
Space group Imm2 (No. 44), 42 atoms in the conventional cell
Cell: a = 7.418 Å, b = 7.459 Å, c = 10.520 Å
Sn ×4 at 0.2504 0.0000 0.2500
Sb ×4 at 0.0000 0.7492 0.5007
Pb ×4 at 0.2539 0.0000 0.7480
Pb ×4 at 0.5000 0.2483 0.5008
O ×2 at 0.0000 0.0000 0.1702
O ×2 at 0.0000 0.0000 0.5683
O ×8 at 0.1939 0.7951 0.3766
O ×2 at 0.5000 0.0000 0.3272
O ×2 at 0.5000 0.0000 0.9346
O ×8 at 0.8088 0.7024 0.6246
O ×2 at 0.0000 0.0000 0.8709
Volume 291.0 Å³ per formula unit, formation energy -789 kcal/mol

---

### Pb2TmSbO6
Space group C2/m (No. 12), 20 atoms in the conventional cell
Cell: a = 9.943 Å, b = 5.793 Å, c = 5.897 Å, β = 125.04 °
Tm ×2 at 0.0000 0.0000 0.0000
Sb ×2 at 0.0000 0.5000 0.5000
Pb ×4 at 0.2454 0.0000 0.7241
O ×4 at 0.7345 0.0000 0.8066
O ×8 at 0.9529 0.2592 0.6858
Volume 139.1 Å³ per formula unit, formation energy -476 kcal/mol

---

### Pb2YSbO6
Space group C2/m (No. 12), 20 atoms in the conventional cell
Cell: a = 9.954 Å, b = 5.807 Å, c = 5.933 Å, β = 124.87 °
Y ×2 at 0.0000 0.0000 0.5000
Sb ×2 at 0.0000 0.5000 0.0000
Pb ×4 at 0.2444 0.0000 0.2199
O ×8 at 0.9504 0.2597 0.1817
O ×4 at 0.7328 0.0000 0.3065
Volume 140.7 Å³ per formula unit, formation energy -476 kcal/mol

---

### PbSeO3
Space group P2_1/c (No. 14), 40 atoms in the conventional cell
Cell: a = 9.079 Å, b = 8.002 Å, c = 8.744 Å, β = 103.20 °
Pb ×4 at 0.8961 0.1829 0.7705
Pb ×4 at 0.4939 0.1619 0.3259
Se ×4 at 0.1769 0.1037 0.5560
Se ×4 at 0.7016 0.4932 0.5513
O ×4 at 0.8466 0.6575 0.1341
O ×4 at 0.3700 0.8222 0.8732
O ×4 at 0.8868 0.4471 0.6019
O ×4 at 0.8313 0.1086 0.4587
O ×4 at 0.6536 0.0562 0.8560
O ×4 at 0.6333 0.6293 0.8717
Volume 77.3 Å³ per formula unit, formation energy -129 kcal/mol

---

## Mixtures of solids and their lowest-energy products at 0 K

2 PbO + Mo = 2 Pb + MoO2
Formation energies (kcal/mol): PbO -52; Mo 0; Pb 0; MoO2 -141.
ΔE = 2×(0) + 1×(-141) − 2×(-52) − 1×(0) = -37 ± 2 kcal/mol

BeF2 + LuF3: no products of lower energy found

SiI4 + PI3: no products of lower energy found

Gd2Se3 + Hg: no products of lower energy found

XeF4 + MnF4: no products of lower energy found

3 OsSe2 + 4 Ce = 3 Os + 2 Ce2Se3
Formation energies (kcal/mol): OsSe2 -20.7; Ce 0.0; Os 0.0; Ce2Se3 -259.4.
ΔE = 3×(0.0) + 2×(-259.4) − 3×(-20.7) − 4×(0.0) ≈ -457 ± 11 kcal/mol